Crystal structure (computed, machine-learned potential, ±0.6 kJ/mol per atom)

P
Space group P-1 (No. 2), 24 atoms in the conventional cell
Cell: a = 5.463 Å, b = 10.726 Å, c = 10.892 Å, α = 93.83 °, β = 99.77 °, γ = 100.76 °
P ×2 at 0.0741 0.0005 0.1768; neighbours 3 P at 2.19 Å
P ×2 at 0.8247 0.9430 0.3097; neighbours 3 P at 2.19 Å
P ×2 at 0.0013 0.1445 0.3119; neighbours 3 P at 2.19 Å
P ×2 at 0.2347 0.0079 0.3764; neighbours 3 P at 2.19 Å
P ×2 at 0.7839 0.3768 0.0616; neighbours 3 P at 2.19 Å
P ×2 at 0.5952 0.1753 0.0328; neighbours 3 P at 2.19 Å
P ×2 at 0.5050 0.3048 0.1760; neighbours 3 P at 2.19 Å
P ×2 at 0.3799 0.3217 0.9768; neighbours 3 P at 2.19 Å
P ×2 at 0.3114 0.6911 0.4716; neighbours 3 P at 2.19 Å
P ×2 at 0.9222 0.6264 0.3672; neighbours 3 P at 2.19 Å
P ×2 at 0.2020 0.5052 0.3591; neighbours 3 P at 2.19 Å
P ×2 at 0.2345 0.6816 0.2666; neighbours 3 P at 2.19 Å
Volume 25.6 Å³ per formula unit, formation energy 18 kJ/mol

Crystal structure (±0.007 eV/atom)

P
Space group P-1 (No. 2), 42 atoms in the conventional cell
Cell: a = 7.002 Å, b = 11.579 Å, c = 12.091 Å, α = 71.46 °, β = 74.07 °, γ = 84.68 °
P ×2 at 0.5872 0.6724 0.1471; neighbours 3 P at 2.19–2.21 Å
P ×2 at 0.7196 0.5266 0.2732; neighbours 3 P at 2.21–2.25 Å
P ×2 at 0.8395 0.4173 0.1487; neighbours 3 P at 2.19–2.21 Å
P ×2 at 0.9667 0.2746 0.2778; neighbours 3 P at 2.19–2.26 Å
P ×2 at 0.1007 0.1578 0.1647; neighbours 3 P at 2.19–2.24 Å
P ×2 at 0.2407 0.0263 0.2956; neighbours 3 P at 2.19–2.28 Å
P ×2 at 0.3318 0.9288 0.1608; neighbours 3 P at 2.19–2.24 Å
P ×2 at 0.4694 0.7763 0.2747; neighbours 3 P at 2.19–2.27 Å
P ×2 at 0.1959 0.5078 0.3508; neighbours 3 P at 2.19 Å
P ×2 at 0.4594 0.4183 0.4092; neighbours 3 P at 2.21–2.25 Å
P ×2 at 0.4434 0.2574 0.3514; neighbours 3 P at 2.19 Å
P ×2 at 0.7027 0.1687 0.4139; neighbours 3 P at 2.20–2.26 Å
P ×2 at 0.7174 0.9964 0.3719; neighbours 3 P at 2.20–2.23 Å
P ×2 at 0.9796 0.9153 0.4357; neighbours 3 P at 2.20–2.28 Å
P ×2 at 0.9467 0.7661 0.3667; neighbours 3 P at 2.19–2.23 Å
P ×2 at 0.2095 0.6654 0.4119; neighbours 3 P at 2.19–2.27 Å
P ×2 at 0.3019 0.6006 0.1562; neighbours 3 P at 2.20–2.22 Å
P ×2 at 0.5887 0.3115 0.1571; neighbours 3 P at 2.19–2.22 Å
P ×2 at 0.8551 0.0421 0.1734; neighbours 3 P at 2.23–2.30 Å
P ×2 at 0.0334 0.8654 0.1692; neighbours 3 P at 2.23–2.30 Å
P ×2 at 0.3797 0.4478 0.0773; neighbours 3 P at 2.22 Å
Volume 21.3 Å³ per formula unit, formation energy 0.009 eV/atom